Isostructural CaMRh2, M = Pr, Nd, Gd, Tb, Dy, Ho and Tm, Fm-3m (No. 225) (computed, ±0.05 eV per atom)

compound	a (Å)	M–Rh distance (Å)	formation energy from the elements (eV per formula unit)
CaPrRh2	6.883	2.98	-1.83
CaNdRh2	6.862	2.97	-1.85
CaGdRh2	6.802	2.95	-1.98
CaTbRh2	6.779	2.94	-2.09
CaDyRh2	6.759	2.93	-2.17
CaHoRh2	6.743	2.92	-2.23
CaTmRh2	6.715	2.91	-2.27

* * *

Isostructural CaJ3, J = Eu, Tb, Dy, Ho and Yb, I4/mmm (No. 139)

compound  a (Å)  c (Å)   volume per formula unit (Å³)  energy of formation (eV per formula unit)
CaEu3     5.721  11.455  187.4                         0.04
CaTb3     5.108  10.173  132.7                         0.62
CaDy3     5.084  10.137  131.0                         0.67
CaHo3     5.070  10.096  129.8                         0.69
CaYb3     5.481  10.913  163.9                         0.09

* * *

Isostructural GAl2Ge2, G = La, Ce, Sm, Eu, Gd, Dy, Er, Yb and Lu, P-3m1 (No. 164) (±0.05 eV/atom)

compound: LaAl2Ge2, CeAl2Ge2, SmAl2Ge2, EuAl2Ge2, GdAl2Ge2, DyAl2Ge2, ErAl2Ge2, YbAl2Ge2, LuAl2Ge2
a (Å): 4.267, 4.254, 4.226, 4.206, 4.227, 4.222, 4.217, 4.174, 4.218
c (Å): 7.016, 6.915, 6.803, 7.250, 6.690, 6.607, 6.537, 6.954, 6.425
volume per formula unit (Å³): 110.6, 108.4, 105.2, 111.0, 103.5, 102.0, 100.6, 104.9, 99.0
formation energy from the elements (eV/atom): -0.535, -0.525, -0.515, -0.492, -0.491, -0.482, -0.468, -0.462, -0.414